Ti3O polymorphs (computed, ±0.6 kcal/mol)

a) P1, 57.1 Å³ per formula unit, relative energy 29.3 kcal/mol
   Ti: 0 to 4 O at 1.92–2.74 Å, 8 to 15 Ti at 2.43–3.98 Å
   O: 4 to 6 Ti at 1.92–2.74 Å
b) P6_3/mcm, 55.3 Å³ per formula unit, relative energy 10.1 kcal/mol
   Ti: 2 O at 2.08 Å
   O: 6 Ti at 2.08 Å
c) P312, 54.1 Å³ per formula unit, relative energy 0.3 kcal/mol
   Ti: 2 O at 2.11 Å, 3 Ti at 2.79–2.84 Å
   O: 6 Ti at 2.11 Å
d) P1, 56.6 Å³ per formula unit, relative energy 26.8 kcal/mol
   Ti: 0 to 5 O at 1.95–2.59 Å, 10 to 15 Ti at 2.58–4.00 Å
   O: 5 to 6 Ti at 1.95–2.59 Å
e) P-31c, 54.1 Å³ per formula unit, relative energy 0.0 kcal/mol
   Ti: 2 O at 2.11 Å, 3 Ti at 2.80–2.83 Å
   O: 6 Ti at 2.11 Å
f) P1, 56.3 Å³ per formula unit, relative energy 27.2 kcal/mol
   Ti: 0 to 5 O at 1.94–2.74 Å, 8 to 15 Ti at 2.40–3.96 Å
   O: 4 to 7 Ti at 1.94–2.74 Å

Bond lengths by coordination number

bond      neighbours  average length, median (Å)  average length, middle 80% (Å)  crystals  example
Ti(IV)–O  4           1.82                        1.80–1.84                       40        Na6Ti2O7
V(IV)–O   4           1.79                        1.73–1.81                       37        Li5VO4F
Cr(IV)–O  4           1.78                        1.75–1.80                       29        K2Cr2O5
Mn(IV)–O  4           1.79                        1.77–1.80                       4         Ba3MnO5
Fe(IV)–O  4           1.79                        1.78–1.86                       27        Li3AlFeO5
Co(IV)–O  4           1.80                        1.77–1.83                       35        Rb6Co2O7
Ni(IV)–O  4           1.79                        1.76–1.84                       5         K2Li2NiO4
Cu(IV)–O  4           1.83                        1.82–1.97                       5         AgBaCuAlO5

Crystal structures (±3 kJ/mol per atom)

Ti11O18
Space group P1 (No. 1), 29 atoms in the conventional cell
Cell: a = 5.426 Å, b = 7.405 Å, c = 8.758 Å, α = 113.08 °, β = 105.88 °, γ = 95.23 °
Ti ×1 at 0.6926 0.6565 0.9982; neighbours 6 O at 1.93–2.07 Å, 1 Ti at 2.60 Å
Ti ×1 at 0.3245 0.8579 0.0019; neighbours 6 O at 1.93–2.13 Å, 1 Ti at 2.60 Å
Ti ×1 at 0.6401 0.1794 0.6853; neighbours 6 O at 1.91–2.16 Å, 1 Ti at 2.64 Å
Ti ×1 at 0.0249 0.4860 0.6670; neighbours 6 O at 2.00–2.05 Å, 1 Ti at 2.64 Å
Ti ×1 at 0.3231 0.3349 0.0071; neighbours 6 O at 1.86–2.07 Å, 1 Ti at 2.85 Å
Ti ×1 at 0.9699 0.0107 0.3286; neighbours 6 O at 1.89–2.08 Å, 1 Ti at 2.65 Å
Ti ×1 at 0.3619 0.3229 0.3344; neighbours 6 O at 1.94–2.08 Å, 2 Ti at 2.57–2.85 Å
Ti ×1 at 0.6465 0.6864 0.6700; neighbours 6 O at 1.87–2.12 Å, 2 Ti at 2.64–2.86 Å
Ti ×1 at 0.0190 0.9805 0.6642; neighbours 6 O at 1.91–2.09 Å, 2 Ti at 2.64–2.86 Å
Ti ×1 at 0.3612 0.8201 0.3324; neighbours 6 O at 2.00–2.07 Å, 1 Ti at 2.65 Å
Ti ×1 at 0.9711 0.4948 0.3159; neighbours 6 O at 1.94–2.10 Å, 1 Ti at 2.57 Å
O ×1 at 0.3943 0.6520 0.7897; neighbours 4 Ti at 1.99–2.07 Å
O ×1 at 0.9438 0.6891 0.8762; neighbours 4 Ti at 2.00–2.06 Å
O ×1 at 0.5924 0.3665 0.8926; neighbours 3 Ti at 1.91–2.03 Å
O ×1 at 0.0620 0.3096 0.4377; neighbours 4 Ti at 1.99–2.08 Å
O ×1 at 0.7086 0.9660 0.7498; neighbours 3 Ti at 1.87–2.03 Å
O ×1 at 0.0445 0.2910 0.7738; neighbours 4 Ti at 2.00–2.09 Å
O ×1 at 0.6275 0.3728 0.5672; neighbours 4 Ti at 2.02–2.12 Å
O ×1 at 0.2664 0.0419 0.8906; neighbours 3 Ti at 1.91–1.96 Å
O ×1 at 0.2701 0.0207 0.5410; neighbours 4 Ti at 2.01–2.08 Å
O ×1 at 0.7308 0.9829 0.4595; neighbours 4 Ti at 2.00–2.16 Å
O ×1 at 0.7009 0.9516 0.1157; neighbours 3 Ti at 1.89–2.01 Å
O ×1 at 0.3745 0.6250 0.4402; neighbours 4 Ti at 1.99–2.10 Å
O ×1 at 0.9628 0.7091 0.2292; neighbours 4 Ti at 2.01–2.05 Å
O ×1 at 0.2682 0.0218 0.2297; neighbours 4 Ti at 2.00–2.06 Å
O ×1 at 0.9394 0.6821 0.5578; neighbours 4 Ti at 1.98–2.09 Å
O ×1 at 0.3969 0.6406 0.1021; neighbours 4 Ti at 2.01–2.13 Å
O ×1 at 0.0897 0.3316 0.1276; neighbours 3 Ti at 1.86–2.03 Å
O ×1 at 0.6012 0.3612 0.2146; neighbours 3 Ti at 1.94 Å
Volume 303.4 Å³ per formula unit, formation energy -8838 kJ/mol

TiO2
Space group P2_1/m (No. 11), 6 atoms in the conventional cell
Cell: a = 3.658 Å, b = 3.186 Å, c = 5.087 Å, β = 104.42 °
Ti ×2 at 0.8420 0.7500 0.2288; neighbours 7 O at 1.91–2.18 Å
O ×2 at 0.7302 0.2500 0.9266; neighbours 4 Ti at 1.92–2.18 Å
O ×2 at 0.2351 0.7500 0.5837; neighbours 3 Ti at 1.91–2.01 Å
Volume 28.7 Å³ per formula unit, formation energy -931 kJ/mol

Crystal structures (±0.05 eV per atom)

### Ti10O11
Space group P1 (No. 1), 42 atoms in the conventional cell
Cell: a = 6.547 Å, b = 6.693 Å, c = 10.281 Å, α = 96.07 °, β = 104.43 °, γ = 105.90 °
Ti ×1 at 0.5116 0.9945 0.4924; neighbours 6 O at 2.01–2.17 Å, 2 Ti at 2.69–2.85 Å
Ti ×1 at 0.4896 0.0087 0.9880; neighbours 6 O at 2.01–2.18 Å, 2 Ti at 2.66–2.78 Å
Ti ×1 at 0.1376 0.1746 0.9443; neighbours 6 O at 2.06–2.14 Å, 3 Ti at 2.74–2.78 Å
Ti ×1 at 0.3319 0.0992 0.7444; neighbours 6 O at 2.04–2.33 Å, 3 Ti at 2.66–2.81 Å
Ti ×1 at 0.9531 0.2767 0.7000; neighbours 6 O at 2.05–2.19 Å, 3 Ti at 2.61–2.89 Å
Ti ×1 at 0.1289 0.1832 0.4340; neighbours 6 O at 2.02–2.19 Å, 2 Ti at 2.62–2.86 Å
Ti ×1 at 0.7641 0.3508 0.3904; neighbours 6 O at 2.12–2.15 Å, 4 Ti at 2.67–2.86 Å
Ti ×1 at 0.9654 0.2761 0.1971; neighbours 6 O at 2.04–2.21 Å, 3 Ti at 2.62–2.87 Å
Ti ×1 at 0.5922 0.4589 0.1549; neighbours 6 O at 2.07–2.19 Å, 3 Ti at 2.65–2.89 Å
Ti ×1 at 0.7685 0.3467 0.8909; neighbours 6 O at 2.11–2.16 Å, 3 Ti at 2.61–2.81 Å
Ti ×1 at 0.4100 0.5450 0.8456; neighbours 6 O at 2.04–2.29 Å, 2 Ti at 2.64 Å
Ti ×1 at 0.5926 0.4657 0.6527; neighbours 6 O at 2.09–2.20 Å, 4 Ti at 2.64–2.88 Å
Ti ×1 at 0.2305 0.6408 0.6096; neighbours 6 O at 2.05–2.17 Å, 3 Ti at 2.65–2.88 Å
Ti ×1 at 0.4063 0.5366 0.3476; neighbours 6 O at 2.12–2.18 Å, 3 Ti at 2.65–2.87 Å
Ti ×1 at 0.0409 0.7205 0.2973; neighbours 6 O at 2.02–2.33 Å, 3 Ti at 2.61–2.89 Å
Ti ×1 at 0.2261 0.6448 0.1083; neighbours 6 O at 2.06–2.16 Å, 3 Ti at 2.61–2.79 Å
Ti ×1 at 0.8755 0.8151 0.0561; neighbours 6 O at 2.04–2.15 Å, 2 Ti at 2.66–2.79 Å
Ti ×1 at 0.0335 0.7187 0.8015; neighbours 6 O at 2.05–2.19 Å, 4 Ti at 2.68–2.89 Å
Ti ×1 at 0.8654 0.8184 0.5603; neighbours 6 O at 2.01–2.15 Å, 2 Ti at 2.68–2.85 Å
Ti ×1 at 0.6753 0.9211 0.2832; neighbours 6 O at 2.03–2.28 Å, 2 Ti at 2.69–2.81 Å
O ×1 at 0.1059 0.4802 0.4016; neighbours 6 Ti at 2.09–2.21 Å
O ×1 at 0.8916 0.5172 0.0993; neighbours 6 Ti at 2.09–2.16 Å
O ×1 at 0.1074 0.4731 0.9006; neighbours 6 Ti at 2.12–2.16 Å
O ×1 at 0.7400 0.6449 0.8553; neighbours 5 Ti at 2.05–2.13 Å
O ×1 at 0.8903 0.5201 0.5976; neighbours 6 Ti at 2.11–2.19 Å
O ×1 at 0.5337 0.7135 0.5564; neighbours 5 Ti at 2.08–2.18 Å
O ×1 at 0.7449 0.6527 0.3554; neighbours 6 Ti at 2.11–2.15 Å
O ×1 at 0.3615 0.8318 0.3004; neighbours 5 Ti at 2.01–2.16 Å
O ×1 at 0.5422 0.7310 0.0659; neighbours 6 Ti at 2.13–2.29 Å
O ×1 at 0.1723 0.8954 0.0089; neighbours 5 Ti at 2.06–2.16 Å
O ×1 at 0.3738 0.8259 0.8008; neighbours 5 Ti at 2.01–2.15 Å
O ×1 at 0.9944 0.9965 0.7493; neighbours 5 Ti at 2.01–2.14 Å
O ×1 at 0.1830 0.9104 0.5212; neighbours 6 Ti at 2.15–2.33 Å
O ×1 at 0.8392 0.1036 0.4886; neighbours 6 Ti at 2.06–2.19 Å
O ×1 at 0.9952 0.9958 0.2470; neighbours 5 Ti at 2.02–2.15 Å
O ×1 at 0.6247 0.1674 0.1903; neighbours 5 Ti at 2.05–2.13 Å
O ×1 at 0.8281 0.0988 0.9919; neighbours 5 Ti at 2.12–2.15 Å
O ×1 at 0.4709 0.3025 0.9457; neighbours 6 Ti at 2.09–2.18 Å
O ×1 at 0.6232 0.1681 0.6904; neighbours 5 Ti at 2.05–2.12 Å
O ×1 at 0.2561 0.3423 0.6450; neighbours 6 Ti at 2.11–2.18 Å
O ×1 at 0.4621 0.2819 0.4434; neighbours 5 Ti at 2.07–2.20 Å
O ×1 at 0.2605 0.3508 0.1464; neighbours 5 Ti at 2.07–2.14 Å
Volume 206.1 Å³ per formula unit, formation energy -57.52 eV per formula unit

---

### TbCo5
Space group P6/mmm (No. 191), 6 atoms in the conventional cell
Cell: a = 4.929 Å, c = 3.944 Å
Tb ×1 at 0.0000 0.0000 0.0000; neighbours 18 Co at 2.85–3.16 Å, 2 Tb at 3.94 Å
Co ×3 at 0.0000 0.5000 0.5000; neighbours 8 Co at 2.43–2.46 Å, 4 Tb at 3.16 Å
Co ×2 at 0.3333 0.6667 0.0000; neighbours 9 Co at 2.43–2.85 Å, 3 Tb at 2.85 Å
Volume 83.0 Å³ per formula unit, formation energy -0.61 eV per formula unit
Same arrangement of atoms: KAu5, SrAg5, EuAu5, PrCu5

---

### Ba3MoN4
Space group P31c (No. 159), 144 atoms in the conventional cell
Cell: a = 18.371 Å, c = 10.346 Å
Ba ×6 at 0.1547 0.2271 0.5380; neighbours 7 N at 2.73–3.29 Å
Ba ×6 at 0.3552 0.3366 0.7249; neighbours 8 N at 2.70–3.69 Å
Ba ×6 at 0.8999 0.4692 0.9584; neighbours 6 N at 2.59–3.14 Å
Ba ×2 at 0.6667 0.3333 0.1142; neighbours 6 N at 2.74–3.23 Å
Ba ×6 at 0.1244 0.5167 0.8020; neighbours 6 N at 2.64–3.45 Å
Ba ×6 at 0.2201 0.0816 0.3820; neighbours 6 N at 2.63–3.12 Å
Ba ×6 at 0.4473 0.2655 0.4537; neighbours 6 N at 2.65–3.20 Å
Ba ×6 at 0.3272 0.0219 0.0993; neighbours 6 N at 2.77–3.26 Å
Ba ×2 at 0.0000 0.0000 0.1989; neighbours 6 N at 2.86–2.95 Å
Ba ×2 at 0.3333 0.6667 0.1418; neighbours 6 N at 2.81–2.97 Å
Ba ×6 at 0.4363 0.1869 0.7945; neighbours 7 N at 2.68–3.08 Å
Mo ×6 at 0.7618 0.2017 0.1173; neighbours 4 N at 1.86–1.88 Å
Mo ×6 at 0.7757 0.8794 0.2170; neighbours 4 N at 1.86–1.90 Å
Mo ×6 at 0.4379 0.8899 0.1229; neighbours 4 N at 1.86–1.88 Å
N ×6 at 0.8046 0.4749 0.2069; neighbours 1 Mo at 1.87 Å, 4 Ba at 2.64–3.14 Å
N ×6 at 0.3060 0.1876 0.6075; neighbours 1 Mo at 1.90 Å, 5 Ba at 2.70–3.29 Å
N ×6 at 0.3070 0.8231 0.5408; neighbours 1 Mo at 1.86 Å, 5 Ba at 2.72–3.23 Å
N ×6 at 0.7268 0.1176 0.9926; neighbours 1 Mo at 1.86 Å, 5 Ba at 2.73–3.25 Å
N ×6 at 0.5258 0.1883 0.5447; neighbours 1 Mo at 1.86 Å, 4 Ba at 2.65–3.06 Å
N ×6 at 0.1534 0.0090 0.6205; neighbours 1 Mo at 1.86 Å, 5 Ba at 2.74–3.12 Å
N ×6 at 0.8350 0.1918 0.2332; neighbours 1 Mo at 1.88 Å, 6 Ba at 2.68–3.69 Å
N ×6 at 0.1418 0.1588 0.2959; neighbours 1 Mo at 1.86 Å, 5 Ba at 2.63–3.67 Å
N ×6 at 0.5168 0.9416 0.9911; neighbours 1 Mo at 1.87 Å, 5 Ba at 2.59–3.61 Å
N ×6 at 0.7967 0.7244 0.8439; neighbours 1 Mo at 1.87 Å, 5 Ba at 2.68–3.26 Å
N ×6 at 0.4218 0.9640 0.2280; neighbours 1 Mo at 1.88 Å, 4 Ba at 2.68–3.07 Å
N ×6 at 0.4760 0.8316 0.2240; neighbours 1 Mo at 1.87 Å, 5 Ba at 2.76–3.20 Å
Volume 168.0 Å³ per formula unit, formation energy -7.39 eV per formula unit
Same arrangement of atoms: Ba3WN4

Crystal structures (±0.03 eV per atom)

### TiO2
Space group P6_3mc (No. 186), 24 atoms in the conventional cell
Cell: a = 5.875 Å, c = 8.888 Å
Ti ×6 at 0.8320 0.6639 0.7110; neighbours 6 O at 1.94–1.98 Å
Ti ×2 at 0.6667 0.3333 0.9900; neighbours 6 O at 1.93–1.98 Å
O ×6 at 0.8294 0.6587 0.1024; neighbours 3 Ti at 1.93–1.98 Å
O ×6 at 0.5236 0.4764 0.8387; neighbours 3 Ti at 1.95–1.98 Å
O ×2 at 0.6667 0.3333 0.5979; neighbours 3 Ti at 1.96 Å
O ×2 at 0.0000 0.0000 0.8136; neighbours 3 Ti at 1.94 Å
Volume 33.2 Å³ per formula unit, formation energy -9.49 eV per formula unit
Same arrangement of atoms: CoO2

### TiO
Space group Pm-3m (No. 221), 6 atoms in the conventional cell
Cell: a = 4.048 Å
Ti ×3 at 0.5000 0.0000 0.0000; neighbours 4 O at 2.02 Å, 8 Ti at 2.86 Å
O ×3 at 0.5000 0.5000 0.0000; neighbours 4 Ti at 2.02 Å
Volume 22.1 Å³ per formula unit, formation energy -5.32 eV per formula unit

### Ti3O5
Space group P1 (No. 1), 104 atoms in the conventional cell
Cell: a = 10.203 Å, b = 10.532 Å, c = 11.390 Å, α = 91.28 °, β = 92.20 °, γ = 93.05 °
Ti: neighbours 4 to 7 O at 1.74–2.79 Å, 0 to 4 Ti at 2.53–2.89 Å
O: neighbours 2 to 5 Ti at 1.74–2.79 Å
Volume 93.9 Å³ per formula unit, formation energy -23.90 eV per formula unit

### TiO2
Space group Pbcn (No. 60), 36 atoms in the conventional cell
Cell: a = 4.521 Å, b = 5.492 Å, c = 14.815 Å
Ti ×8 at 0.9987 0.8632 0.0842; neighbours 6 O at 1.92–2.01 Å
Ti ×4 at 0.0000 0.5394 0.2500; neighbours 6 O at 1.86–2.08 Å
O ×8 at 0.2079 0.1300 0.0296; neighbours 3 Ti at 1.92–2.01 Å
O ×8 at 0.2735 0.6662 0.6955; neighbours 3 Ti at 1.86–2.08 Å
O ×8 at 0.2153 0.5895 0.3624; neighbours 3 Ti at 1.95 Å
Volume 30.7 Å³ per formula unit, formation energy -9.81 eV per formula unit

### TiO2
Space group P3_121 (No. 152), 9 atoms in the conventional cell
Cell: a = 5.431 Å, c = 5.909 Å
Ti ×3 at 0.5460 0.5460 0.0000; neighbours 4 O at 1.81 Å
O ×6 at 0.4129 0.2905 0.2289; neighbours 2 Ti at 1.81 Å
Volume 50.3 Å³ per formula unit, formation energy -9.26 eV per formula unit
Same arrangement of atoms: BeF2

### Ti3O5
Space group P1 (No. 1), 104 atoms in the conventional cell
Cell: a = 10.533 Å, b = 10.657 Å, c = 10.680 Å, α = 89.22 °, β = 82.27 °, γ = 86.02 °
Ti: neighbours 5 to 7 O at 1.75–2.76 Å, 0 to 3 Ti at 2.40–2.90 Å
O: neighbours 2 to 5 Ti at 1.75–2.76 Å
Volume 91.2 Å³ per formula unit, formation energy -24.13 eV per formula unit

### Tl2TiO3
Space group Pnma (No. 62), 24 atoms in the conventional cell
Cell: a = 12.438 Å, b = 3.757 Å, c = 9.594 Å
Ti ×4 at 0.4040 0.2500 0.9597; neighbours 5 O at 1.77–2.03 Å
Tl ×4 at 0.8466 0.7500 0.2377; neighbours 3 O at 2.36–2.56 Å
Tl ×4 at 0.9009 0.7500 0.8643; neighbours 4 O at 2.48–3.08 Å
O ×4 at 0.9484 0.7500 0.5493; neighbours 3 Ti at 1.96–2.03 Å, 1 Tl at 3.08 Å
O ×4 at 0.6968 0.7500 0.9107; neighbours 1 Ti at 1.77 Å, 3 Tl at 2.56 Å
O ×4 at 0.3421 0.2500 0.7865; neighbours 1 Ti at 1.83 Å, 3 Tl at 2.36–2.48 Å
Volume 112.1 Å³ per formula unit, formation energy -11.89 eV per formula unit

### TmTiO3
Space group Pnma (No. 62), 20 atoms in the conventional cell
Cell: a = 5.693 Å, b = 7.511 Å, c = 5.259 Å
Tm ×4 at 0.4230 0.7500 0.4740; neighbours 8 O at 2.21–2.66 Å
Ti ×4 at 0.0000 0.0000 0.5000; neighbours 6 O at 2.02–2.08 Å
O ×4 at 0.9519 0.2500 0.3708; neighbours 2 Ti at 2.02 Å, 2 Tm at 2.21–2.29 Å
O ×8 at 0.6889 0.9396 0.3128; neighbours 2 Ti at 2.02–2.08 Å, 3 Tm at 2.24–2.66 Å
Volume 56.2 Å³ per formula unit, formation energy -17.71 eV per formula unit

Average voltages against K, lowest structures at 0 K (±0.17 V)

composition without K: TiP2O7, Ti2P3O12, Ti8O17
step: TiP2O7 to KTiP2O7, KTi2P3O12 to K2Ti2P3O12, K2Ti8O17 to K3Ti8O17
K per unit of it: 0 to 1, 1 to 2, 2 to 3
voltage against K metal (V): 3.12, 2.73, 2.09